Crystal structures (computed, ±0.05 eV/atom)

Li2VF4
Space group Pna2_1 (No. 33), 28 atoms in the conventional cell
Cell: a = 5.827 Å, b = 9.498 Å, c = 5.418 Å
Li ×4 at 0.5553 0.2878 0.1995; neighbours 4 F at 1.84–1.96 Å
Li ×4 at 0.3666 0.4193 0.8583; neighbours 4 F at 1.80–1.94 Å
V ×4 at 0.3610 0.1147 0.6630; neighbours 6 F at 2.06–2.10 Å
F ×4 at 0.6001 0.9865 0.8284; neighbours 1 Li at 1.80 Å, 2 V at 2.06 Å
F ×4 at 0.3848 0.7514 0.0261; neighbours 1 Li at 1.84 Å, 2 V at 2.07–2.09 Å
F ×4 at 0.4180 0.4762 0.1985; neighbours 3 Li at 1.82–1.96 Å, 1 V at 2.10 Å
F ×4 at 0.1851 0.7344 0.4824; neighbours 3 Li at 1.90–1.93 Å, 1 V at 2.09 Å
Volume 75.0 Å³ per formula unit, formation energy -3.023 eV/atom

SrMg14SnO16
Space group Pm (No. 6), 32 atoms in the conventional cell
Cell: a = 4.120 Å, b = 8.205 Å, c = 10.719 Å, β = 90.25 °
Sr ×1 at 0.9958 0.0000 0.9637; neighbours 5 O at 2.34–2.67 Å
Mg ×1 at 0.0013 0.5000 0.4800; neighbours 6 O at 2.01–2.09 Å
Mg ×1 at 0.0010 0.0000 0.4717; neighbours 5 O at 1.98–2.07 Å
Mg ×2 at 0.4968 0.2499 0.0939; neighbours 5 O at 2.00–2.07 Å
Mg ×2 at 0.5012 0.2504 0.4809; neighbours 6 O at 2.05–2.19 Å
Mg ×1 at 0.5038 0.5000 0.6773; neighbours 5 O at 2.06–2.10 Å
Mg ×1 at 0.5029 0.0000 0.6775; neighbours 5 O at 2.04–2.10 Å
Mg ×1 at 0.4989 0.5000 0.2811; neighbours 6 O at 2.06–2.20 Å
Mg ×1 at 0.4988 0.0000 0.2720; neighbours 6 O at 2.05–2.31 Å
Mg ×2 at 0.0035 0.2551 0.6776; neighbours 5 O at 2.01–2.13 Å
Mg ×2 at 0.9989 0.2518 0.2778; neighbours 6 O at 2.04–2.21 Å
Sn ×1 at 0.9951 0.5000 0.9889; neighbours 4 O at 2.14–2.26 Å
O ×1 at 0.0038 0.5000 0.6727; neighbours 5 Mg at 2.01–2.07 Å
O ×1 at 0.0034 0.0000 0.7149; neighbours 4 Mg at 2.10–2.13 Å, 1 Sr at 2.67 Å
O ×1 at 0.9990 0.5000 0.2921; neighbours 5 Mg at 2.01–2.06 Å
O ×1 at 0.9990 0.0000 0.2868; neighbours 5 Mg at 1.98–2.07 Å
O ×2 at 0.5035 0.2496 0.6851; neighbours 5 Mg at 2.05–2.19 Å
O ×2 at 0.4989 0.2490 0.2802; neighbours 6 Mg at 2.00–2.15 Å
O ×1 at 0.4964 0.5000 0.0761; neighbours 3 Mg at 2.06–2.20 Å, 2 Sn at 2.26 Å
O ×1 at 0.4967 0.0000 0.0683; neighbours 3 Mg at 2.07–2.18 Å, 2 Sr at 2.34 Å
O ×1 at 0.5013 0.5000 0.4814; neighbours 6 Mg at 2.05–2.15 Å
O ×1 at 0.5012 0.0000 0.4871; neighbours 6 Mg at 2.04–2.31 Å
O ×2 at 0.9966 0.2650 0.0747; neighbours 3 Mg at 2.07–2.18 Å, 1 Sn at 2.14 Å, 1 Sr at 2.48 Å
O ×2 at 0.0012 0.2459 0.4843; neighbours 6 Mg at 2.02–2.21 Å
Volume 362.3 Å³ per formula unit, formation energy -2.883 eV/atom

LiTi4O6
Space group Pm (No. 6), 11 atoms in the conventional cell
Cell: a = 5.214 Å, b = 2.961 Å, c = 7.503 Å, β = 104.23 °
Li ×1 at 0.5814 0.5000 0.5802; neighbours 3 O at 1.84–1.96 Å
Ti ×1 at 0.1386 0.0000 0.6751; neighbours 6 O at 1.98–2.11 Å, 1 Ti at 2.55 Å
Ti ×1 at 0.2744 0.0000 0.0253; neighbours 6 O at 2.03–2.14 Å, 1 Ti at 2.55 Å
Ti ×1 at 0.7426 0.5000 0.9858; neighbours 6 O at 2.05–2.11 Å, 1 Ti at 2.54 Å
Ti ×1 at 0.8692 0.5000 0.3350; neighbours 6 O at 2.00–2.12 Å, 1 Ti at 2.54 Å
O ×1 at 0.0469 0.5000 0.8490; neighbours 5 Ti at 2.09–2.14 Å
O ×1 at 0.2177 0.5000 0.5216; neighbours 1 Li at 1.84 Å, 3 Ti at 1.98–2.00 Å
O ×1 at 0.5159 0.0000 0.8351; neighbours 4 Ti at 2.04–2.12 Å
O ×1 at 0.5027 0.5000 0.1668; neighbours 4 Ti at 2.01–2.06 Å
O ×1 at 0.7752 0.0000 0.5013; neighbours 2 Li at 1.96 Å, 3 Ti at 2.02–2.07 Å
O ×1 at 0.9604 0.0000 0.1588; neighbours 5 Ti at 2.11 Å
Volume 112.3 Å³ per formula unit, formation energy -2.879 eV/atom

MgBi2O4
Space group Pnma (No. 62), 28 atoms in the conventional cell
Cell: a = 11.150 Å, b = 3.487 Å, c = 10.665 Å
Mg ×4 at 0.3691 0.2500 0.2684; neighbours 5 O at 1.94–2.23 Å
Bi ×4 at 0.0791 0.7500 0.3670; neighbours 6 O at 2.19–2.70 Å
Bi ×4 at 0.8803 0.7500 0.9492; neighbours 4 O at 2.03–2.85 Å
O ×4 at 0.9615 0.7500 0.2026; neighbours 2 Mg at 2.05 Å, 2 Bi at 2.19–2.85 Å
O ×4 at 0.2030 0.7500 0.9637; neighbours 2 Bi at 2.18 Å, 1 Mg at 2.23 Å
O ×4 at 0.4630 0.2500 0.0982; neighbours 1 Mg at 2.10 Å, 3 Bi at 2.20–2.51 Å
O ×4 at 0.2992 0.7500 0.7211; neighbours 1 Mg at 1.94 Å, 3 Bi at 2.03–2.70 Å
Volume 103.7 Å³ per formula unit, formation energy -1.630 eV/atom

La2CO5
Space group Ama2 (No. 40), 32 atoms in the conventional cell
Cell: a = 15.939 Å, b = 6.965 Å, c = 4.091 Å
La ×8 at 0.9044 0.1673 0.4961; neighbours 8 O at 2.41–2.79 Å
C ×4 at 0.7500 0.0356 0.1048; neighbours 3 O at 1.27–1.29 Å
O ×8 at 0.8212 0.9938 0.9737; neighbours 1 C at 1.29 Å, 3 La at 2.63–2.79 Å
O ×8 at 0.4427 0.1676 0.4948; neighbours 4 La at 2.41–2.44 Å
O ×4 at 0.7500 0.1225 0.3786; neighbours 1 C at 1.27 Å, 2 La at 2.53 Å
Volume 113.5 Å³ per formula unit, formation energy -3.086 eV/atom

DyCuGa3
Space group I-4m2 (No. 119), 10 atoms in the conventional cell
Cell: a = 4.041 Å, c = 10.618 Å
Dy ×2 at 0.0000 0.0000 0.0000; neighbours 12 Ga at 3.10–3.34 Å, 4 Cu at 3.34 Å, 4 Dy at 4.04 Å
Ga ×4 at 0.5000 0.5000 0.1131; neighbours 3 Ga at 2.40–2.49 Å, 2 Cu at 2.49 Å, 4 Dy at 3.10 Å
Ga ×2 at 0.0000 0.5000 0.2500; neighbours 4 Ga at 2.49 Å, 4 Cu at 2.86 Å, 4 Dy at 3.34 Å
Cu ×2 at 0.5000 0.0000 0.2500; neighbours 8 Ga at 2.49–2.86 Å, 4 Dy at 3.34 Å
Volume 86.7 Å³ per formula unit, formation energy -0.552 eV/atom
Same arrangement of atoms: YCuGa3, CePdAl3, CeAgGa3, YAgAl3